# Crystal structures (computed, ±0.03 eV per atom)

Li3Mn4O8
Space group C2/m (No. 12), 60 atoms in the conventional cell
Cell: a = 10.148 Å, b = 5.569 Å, c = 9.809 Å, β = 94.96 °
Li ×8 at 0.2365 0.2644 0.7504; neighbours 6 O at 1.97–2.16 Å
Li ×2 at 0.5000 0.0000 0.5000; neighbours 6 O at 1.95–2.21 Å
Li ×2 at 0.0000 0.0000 0.0000; neighbours 6 O at 2.03–2.22 Å
Mn ×4 at 0.2500 0.2500 0.0000; neighbours 6 O at 1.91–2.26 Å, 2 Mn at 2.78 Å
Mn ×4 at 0.2500 0.2500 0.5000; neighbours 6 O at 1.89–1.94 Å, 2 Mn at 2.78 Å
Mn ×4 at 0.4715 0.0000 0.7688; neighbours 5 O at 1.88–2.06 Å
Mn ×4 at 0.4982 0.5000 0.7244; neighbours 6 O at 1.90–2.56 Å
O ×4 at 0.1867 0.5000 0.1123; neighbours 3 Mn at 1.92–2.06 Å, 2 Li at 2.10 Å
O ×4 at 0.1747 0.5000 0.5987; neighbours 2 Mn at 1.89 Å, 3 Li at 1.95–2.04 Å
O ×4 at 0.1805 0.0000 0.1065; neighbours 3 Mn at 1.91–2.56 Å, 3 Li at 2.03–2.05 Å
O ×4 at 0.1717 0.0000 0.5985; neighbours 3 Mn at 1.91–2.24 Å, 2 Li at 2.16 Å
O ×8 at 0.4270 0.2574 0.1563; neighbours 3 Mn at 1.88–2.26 Å, 2 Li at 1.97–2.22 Å
O ×8 at 0.3997 0.2412 0.6373; neighbours 3 Mn at 1.91–1.96 Å, 2 Li at 2.08–2.21 Å
Volume 138.1 Å³ per formula unit, formation energy -31.37 eV per formula unit

---

Li2Mn3O6
Space group C2/m (No. 12), 22 atoms in the conventional cell
Cell: a = 14.263 Å, b = 2.811 Å, c = 5.068 Å, β = 100.51 °
Li ×4 at 0.3172 0.5000 0.4269; neighbours 6 O at 1.95–2.20 Å
Mn ×2 at 0.0000 0.0000 0.5000; neighbours 6 O at 1.90–1.92 Å, 2 Mn at 2.81 Å
Mn ×4 at 0.3505 0.0000 0.9496; neighbours 6 O at 1.89–2.45 Å, 2 Mn at 2.81 Å
O ×4 at 0.0720 0.5000 0.3821; neighbours 3 Mn at 1.90–2.17 Å, 2 Li at 2.20 Å
O ×4 at 0.0899 0.0000 0.8316; neighbours 3 Mn at 1.89–1.92 Å, 1 Li at 2.03 Å
O ×4 at 0.2284 0.0000 0.2323; neighbours 3 Mn at 1.93–2.45 Å, 3 Li at 1.95–2.02 Å
Volume 99.9 Å³ per formula unit, formation energy -23.14 eV per formula unit

---

Li5Mn3O8
Space group P-1 (No. 2), 16 atoms in the conventional cell
Cell: a = 2.861 Å, b = 4.976 Å, c = 9.953 Å, α = 100.25 °, β = 91.75 °, γ = 104.58 °
Li ×1 at 0.5000 0.5000 0.5000; neighbours 6 O at 2.01–2.12 Å
Li ×2 at 0.7407 0.9848 0.8734; neighbours 6 O at 2.00–2.28 Å
Li ×2 at 0.7308 0.0074 0.3887; neighbours 6 O at 1.98–2.33 Å
Mn ×1 at 0.5000 0.5000 0.0000; neighbours 6 O at 1.89–2.12 Å
Mn ×2 at 0.0067 0.4885 0.7389; neighbours 6 O at 1.77–2.05 Å
O ×2 at 0.4145 0.2776 0.8113; neighbours 3 Mn at 1.95–1.99 Å, 3 Li at 2.08–2.28 Å
O ×2 at 0.8513 0.2708 0.0679; neighbours 3 Mn at 1.89–2.12 Å, 3 Li at 2.02–2.15 Å
O ×2 at 0.3985 0.2869 0.3055; neighbours 2 Mn at 1.89 Å, 4 Li at 2.00–2.33 Å
O ×2 at 0.8856 0.2573 0.5775; neighbours 1 Mn at 1.77 Å, 5 Li at 1.98–2.12 Å
Volume 134.5 Å³ per formula unit, formation energy -34.49 eV per formula unit

---

Li5Mn4O8
Space group P1 (No. 1), 34 atoms in the conventional cell
Cell: a = 5.706 Å, b = 6.178 Å, c = 10.192 Å, α = 80.35 °, β = 73.91 °, γ = 62.59 °
Li ×1 at 0.2830 0.6912 0.7482; neighbours 5 O at 1.98–2.40 Å
Li ×1 at 0.7755 0.1783 0.2701; neighbours 5 O at 1.99–2.17 Å
Li ×1 at 0.5164 0.4341 0.5377; neighbours 5 O at 1.95–2.18 Å
Li ×1 at 0.9983 0.9573 0.0435; neighbours 5 O at 2.02–2.06 Å
Li ×1 at 0.5485 0.5599 0.3237; neighbours 4 O at 1.88–1.94 Å
Li ×1 at 0.0455 0.0654 0.8332; neighbours 4 O at 1.88–1.93 Å
Li ×1 at 0.7171 0.3018 0.7343; neighbours 5 O at 1.94–2.24 Å
Li ×1 at 0.2029 0.8052 0.2455; neighbours 5 O at 1.90–2.22 Å
Li ×1 at 0.7599 0.7907 0.2504; neighbours 5 O at 1.97–2.24 Å
Li ×1 at 0.2630 0.2933 0.7375; neighbours 5 O at 1.99–2.30 Å
Mn ×1 at 0.4912 0.0043 0.0128; neighbours 6 O at 1.90–2.38 Å
Mn ×1 at 0.0012 0.4950 0.5068; neighbours 6 O at 1.91–2.43 Å, 1 Mn at 2.81 Å
Mn ×1 at 0.4929 0.5066 0.0095; neighbours 6 O at 1.93–2.43 Å
Mn ×1 at 0.0043 0.9823 0.5125; neighbours 6 O at 1.93–2.44 Å, 1 Mn at 2.79 Å
Mn ×1 at 0.9909 0.5048 0.0103; neighbours 6 O at 1.94–2.36 Å
Mn ×1 at 0.4984 0.9690 0.5159; neighbours 6 O at 2.07–2.44 Å, 1 Mn at 2.79 Å
Mn ×1 at 0.7398 0.7716 0.7585; neighbours 6 O at 2.10–2.40 Å
Mn ×1 at 0.2450 0.2446 0.2633; neighbours 6 O at 1.92–2.37 Å, 1 Mn at 2.81 Å
O ×1 at 0.3561 0.3936 0.8938; neighbours 3 Mn at 1.94–2.38 Å, 3 Li at 2.08–2.14 Å
O ×1 at 0.8842 0.8739 0.3880; neighbours 3 Li at 1.90–1.99 Å, 3 Mn at 1.93–2.33 Å
O ×1 at 0.6270 0.6159 0.1284; neighbours 3 Li at 1.92–2.24 Å, 3 Mn at 1.94–2.36 Å
O ×1 at 0.1073 0.1097 0.6383; neighbours 3 Li at 1.91–2.21 Å, 3 Mn at 1.95–2.43 Å
O ×1 at 0.1309 0.6132 0.1273; neighbours 3 Mn at 1.94–2.37 Å, 3 Li at 2.02–2.06 Å
O ×1 at 0.6451 0.1102 0.6319; neighbours 3 Mn at 1.94–2.19 Å, 3 Li at 1.94–2.01 Å
O ×1 at 0.8545 0.3951 0.8937; neighbours 3 Li at 1.93–2.30 Å, 3 Mn at 1.93–2.40 Å
O ×1 at 0.3481 0.8833 0.3790; neighbours 3 Li at 1.88–2.21 Å, 3 Mn at 1.94–2.24 Å
O ×1 at 0.5998 0.1206 0.1414; neighbours 3 Mn at 1.93–2.43 Å, 3 Li at 2.02–2.08 Å
O ×1 at 0.1314 0.6020 0.6248; neighbours 3 Mn at 1.91–2.31 Å, 3 Li at 1.95–1.99 Å
O ×1 at 0.1349 0.1277 0.1371; neighbours 3 Mn at 1.94–2.36 Å, 3 Li at 2.03 Å
O ×1 at 0.6443 0.6076 0.6242; neighbours 3 Mn at 1.92–2.21 Å, 3 Li at 1.96–1.98 Å
O ×1 at 0.8546 0.8771 0.9072; neighbours 3 Li at 1.88–2.40 Å, 3 Mn at 1.90–2.24 Å
O ×1 at 0.3611 0.3597 0.3860; neighbours 3 Li at 1.91–2.18 Å, 3 Mn at 1.92–2.44 Å
O ×1 at 0.3613 0.8816 0.9024; neighbours 3 Li at 1.89–2.35 Å, 3 Mn at 1.91–2.26 Å
O ×1 at 0.8855 0.3734 0.3828; neighbours 3 Li at 1.94–2.17 Å, 3 Mn at 1.94–2.44 Å
Volume 153.1 Å³ per formula unit, formation energy -36.04 eV per formula unit